Crystal structure (calculated, ±0.7 kcal/mol per atom)

### Na14Ga6Nb2Si9S3O48
Space group P1 (No. 1), 246 atoms in the conventional cell
Cell: a = 8.842 Å, b = 15.199 Å, c = 21.695 Å, α = 90.05 °, β = 90.29 °, γ = 90.01 °
Na: neighbours 5 to 9 O at 2.21–3.05 Å
Nb: neighbours 6 O at 1.81–2.21 Å
Ga: neighbours 4 to 6 O at 1.81–2.34 Å
Si: neighbours 4 O at 1.58–1.70 Å
S: neighbours 4 O at 1.44–1.50 Å
O: neighbours 0 to 1 S at 1.44–1.50 Å, 0 to 1 Ga at 1.81–2.34 Å, 0 to 4 Na at 2.21–3.05 Å, 0 to 1 Si at 1.58–1.70 Å, 0 to 1 Nb at 1.81–2.21 Å
Volume 971.9 Å³ per formula unit, formation energy -4716 kcal/mol